## Relaxed crystal structures (computed, ±0.05 eV/atom)

### Mg14WMn
Space group P-6m2 (No. 187), 16 atoms in the conventional cell
Cell: a = 6.227 Å, c = 9.965 Å
Mg ×3; neighbours 10 Mg at 3.06–3.15 Å, 2 Mn at 3.11 Å
Mg ×3; neighbours 10 Mg at 3.04–3.11 Å, 2 W at 3.11 Å
Mg ×6; neighbours 1 W at 2.97 Å, 10 Mg at 2.98–3.25 Å, 1 Mn at 3.08 Å
Mg ×2; neighbours 12 Mg at 3.06–3.12 Å
Mn ×1; neighbours 12 Mg at 3.08–3.11 Å
W ×1; neighbours 12 Mg at 2.97–3.11 Å
Volume 334.6 Å³ per formula unit, formation energy 0.181 eV/atom

### Mg6YMn
Space group Amm2 (No. 38), 16 atoms in the conventional cell
Cell: a = 5.057 Å, b = 6.441 Å, c = 11.395 Å
Y ×2; neighbours 2 Mn at 3.13 Å, 10 Mg at 3.20–3.34 Å
Mg ×4; neighbours 8 Mg at 3.09–3.27 Å, 2 Mn at 3.17–3.38 Å, 2 Y at 3.21 Å
Mg ×2; neighbours 10 Mg at 3.16–3.27 Å, 2 Mn at 3.22 Å
Mg ×4; neighbours 8 Mg at 3.09–3.38 Å, 2 Mn at 3.13 Å, 2 Y at 3.20–3.34 Å
Mg ×2; neighbours 10 Mg at 3.14–3.38 Å, 2 Y at 3.22 Å
Mn ×2; neighbours 10 Mg at 3.13–3.38 Å, 2 Y at 3.13 Å
Volume 185.6 Å³ per formula unit, formation energy 0.050 eV/atom

### Mg14YMn
Space group P-6m2 (No. 187), 16 atoms in the conventional cell
Cell: a = 6.449 Å, c = 10.214 Å
Y ×1; neighbours 12 Mg at 3.22 Å
Mg ×3; neighbours 10 Mg at 3.10–3.27 Å, 2 Mn at 3.22 Å
Mg ×3; neighbours 10 Mg at 3.11–3.34 Å, 2 Y at 3.23 Å
Mg ×6; neighbours 1 Mn at 3.08 Å, 10 Mg at 3.10–3.27 Å, 1 Y at 3.22 Å
Mg ×2; neighbours 12 Mg at 3.12–3.23 Å
Mn ×1; neighbours 12 Mg at 3.08–3.22 Å
Volume 367.9 Å³ per formula unit, formation energy 0.028 eV/atom

### Mg14MnZn
Space group Amm2 (No. 38), 32 atoms in the conventional cell
Cell: a = 10.112 Å, b = 6.279 Å, c = 10.843 Å
Mg ×2; neighbours 12 Mg at 3.11–3.20 Å
Mg ×2; neighbours 12 Mg at 3.12–3.20 Å
Mg ×4; neighbours 8 Mg at 3.05–3.16 Å, 2 Mn at 3.08–3.18 Å, 2 Zn at 3.10–3.16 Å
Mg ×4; neighbours 12 Mg at 3.11–3.22 Å
Mg ×8; neighbours 1 Zn at 3.00 Å, 1 Mn at 3.00 Å, 10 Mg at 3.05–3.22 Å
Mg ×4; neighbours 1 Mn at 3.07 Å, 11 Mg at 3.08–3.17 Å
Mg ×4; neighbours 1 Zn at 3.06 Å, 11 Mg at 3.07–3.17 Å
Mn ×2; neighbours 10 Mg at 3.00–3.18 Å, 2 Zn at 3.14 Å
Zn ×2; neighbours 10 Mg at 3.00–3.16 Å, 2 Mn at 3.14 Å
Volume 344.2 Å³ per formula unit, formation energy 0.031 eV/atom